Relaxed crystal structure (calculated, machine-learned potential, ±1.2 kcal/mol per atom)

### CePd2Si
Space group Pnma (No. 62), 16 atoms in the conventional cell
Cell: a = 7.638 Å, b = 6.800 Å, c = 5.591 Å
Ce ×4 at 0.9627 0.7500 0.8522
Si ×4 at 0.6230 0.7500 0.1547
Pd ×8 at 0.8263 0.5508 0.4061
Volume 72.6 Å³ per formula unit, formation energy -89 kcal/mol